## Crystal structures (computed, machine-learned potential, ±1.5 kcal/mol per atom)

Mg3U
Space group Fm-3m (No. 225), 16 atoms in the conventional cell
Cell: a = 7.281 Å
Mg ×4 at 0.5000 0.5000 0.5000; neighbours 8 Mg at 3.15 Å, 6 U at 3.64 Å
Mg ×8 at 0.7500 0.7500 0.7500; neighbours 4 U at 3.15 Å, 4 Mg at 3.15 Å
U ×4 at 0.5000 0.0000 0.5000; neighbours 14 Mg at 3.15–3.64 Å
Volume 96.5 Å³ per formula unit, formation energy 24 kcal/mol
Same arrangement of atoms: OsGe3, Na3Ca, EuCd3, Mg3Er

MgU
Space group Pmma (No. 51), 4 atoms in the conventional cell
Cell: a = 4.843 Å, b = 2.860 Å, c = 6.136 Å
Mg ×2 at 0.2500 0.5000 0.6217; neighbours 4 Mg at 2.85–2.86 Å, 8 U at 3.23–3.54 Å
U ×2 at 0.7500 0.0000 0.9066; neighbours 10 U at 2.68–4.84 Å, 8 Mg at 3.23–3.54 Å
Volume 42.5 Å³ per formula unit, formation energy 10 kcal/mol

Mg3V
Space group Pmm2 (No. 25), 4 atoms in the conventional cell
Cell: a = 3.006 Å, b = 4.942 Å, c = 5.416 Å
Mg ×1 at 0.0000 0.0000 0.6576; neighbours 8 Mg at 3.01–3.08 Å, 4 V at 3.09 Å
Mg ×1 at 0.0000 0.5000 0.3284; neighbours 8 Mg at 2.97–3.22 Å, 4 V at 3.03 Å
Mg ×1 at 0.5000 0.5000 0.8549; neighbours 2 V at 2.97 Å, 10 Mg at 2.97–3.22 Å
V ×1 at 0.5000 0.0000 0.1591; neighbours 10 Mg at 2.97–3.10 Å, 2 V at 3.01 Å
Volume 80.5 Å³ per formula unit, formation energy 28 kcal/mol

Mg7V
Space group Fm-3m (No. 225), 32 atoms in the conventional cell
Cell: a = 8.780 Å
Mg ×4 at 0.0000 0.5000 0.0000; neighbours 12 Mg at 3.10 Å
Mg ×24 at 0.2500 0.2500 0.0000; neighbours 10 Mg at 3.10 Å, 2 V at 3.10 Å
V ×4 at 0.0000 0.0000 0.0000; neighbours 12 Mg at 3.10 Å
Volume 169.2 Å³ per formula unit, formation energy 29 kcal/mol
Same arrangement of atoms: MoZn7, Mg7Ti, TcZn7, Pt7Cu

Mg14VW
Space group Amm2 (No. 38), 32 atoms in the conventional cell
Cell: a = 10.018 Å, b = 6.070 Å, c = 10.926 Å
Mg ×2 at 0.0000 0.5000 0.6658; neighbours 12 Mg at 3.04–3.20 Å
Mg ×2 at 0.0000 0.0000 0.6670; neighbours 12 Mg at 3.04–3.19 Å
Mg ×4 at 0.5000 0.7497 0.4186; neighbours 8 Mg at 2.97–3.06 Å, 2 W at 3.08–3.17 Å, 2 V at 3.10–3.15 Å
Mg ×4 at 0.0000 0.7490 0.4179; neighbours 12 Mg at 3.02–3.23 Å
Mg ×8 at 0.2658 0.7527 0.5850; neighbours 1 W at 2.95 Å, 1 V at 2.96 Å, 10 Mg at 2.97–3.23 Å
Mg ×4 at 0.2547 0.0000 0.3256; neighbours 1 V at 2.98 Å, 11 Mg at 3.04–3.21 Å
Mg ×4 at 0.2596 0.5000 0.3250; neighbours 1 W at 2.93 Å, 11 Mg at 3.02–3.23 Å
V ×2 at 0.5000 0.5000 0.6712; neighbours 10 Mg at 2.96–3.15 Å, 2 W at 3.04 Å
W ×2 at 0.5000 0.0000 0.6728; neighbours 10 Mg at 2.93–3.17 Å, 2 V at 3.04 Å
Volume 332.2 Å³ per formula unit, formation energy 77 kcal/mol

Mg6VZn
Space group Amm2 (No. 38), 16 atoms in the conventional cell
Cell: a = 4.895 Å, b = 6.101 Å, c = 10.756 Å
Mg ×4 at 0.0000 0.2519 0.4191; neighbours 8 Mg at 3.03–3.07 Å, 2 Zn at 3.05–3.13 Å, 2 V at 3.08–3.10 Å
Mg ×4 at 0.5000 0.7458 0.0863; neighbours 8 Mg at 2.99–3.19 Å, 2 V at 3.01 Å, 2 Zn at 3.02 Å
Mg ×2 at 0.5000 0.0000 0.3272; neighbours 2 Zn at 3.00 Å, 10 Mg at 3.02–3.16 Å
Mg ×2 at 0.5000 0.5000 0.3272; neighbours 2 V at 2.98 Å, 10 Mg at 2.99–3.19 Å
V ×2 at 0.0000 0.5000 0.1697; neighbours 10 Mg at 2.98–3.10 Å, 2 Zn at 3.05 Å
Zn ×2 at 0.0000 0.0000 0.1653; neighbours 10 Mg at 3.00–3.13 Å, 2 V at 3.05 Å
Volume 160.6 Å³ per formula unit, formation energy 28 kcal/mol

Mg6ZrV
Space group Amm2 (No. 38), 16 atoms in the conventional cell
Cell: a = 4.934 Å, b = 6.191 Å, c = 11.123 Å
Mg ×4 at 0.0000 0.7416 0.0772; neighbours 8 Mg at 2.99–3.27 Å, 2 Zr at 3.05–3.31 Å, 2 V at 3.10 Å
Mg ×2 at 0.0000 0.0000 0.3335; neighbours 10 Mg at 3.05–3.27 Å, 2 Zr at 3.10 Å
Mg ×4 at 0.5000 0.2558 0.4215; neighbours 8 Mg at 3.02–3.20 Å, 2 V at 3.08–3.29 Å, 2 Zr at 3.12 Å
Mg ×2 at 0.5000 0.0000 0.1717; neighbours 10 Mg at 3.05–3.20 Å, 2 V at 3.10 Å
Zr ×2 at 0.0000 0.5000 0.3165; neighbours 2 V at 2.89 Å, 10 Mg at 3.05–3.31 Å
V ×2 at 0.5000 0.5000 0.1804; neighbours 2 Zr at 2.89 Å, 10 Mg at 3.08–3.29 Å
Volume 169.9 Å³ per formula unit, formation energy 32 kcal/mol

Mg15W
Space group P-6m2 (No. 187), 16 atoms in the conventional cell
Cell: a = 6.265 Å, c = 10.092 Å
Mg ×1 at 0.6667 0.3333 0.5000; neighbours 12 Mg at 3.13–3.16 Å
Mg ×3 at 0.6646 0.8323 0.0000; neighbours 10 Mg at 3.03–3.15 Å, 2 W at 3.13 Å
Mg ×3 at 0.6707 0.8353 0.5000; neighbours 12 Mg at 3.08–3.21 Å
Mg ×6 at 0.8273 0.6546 0.7616; neighbours 1 W at 2.97 Å, 11 Mg at 3.02–3.25 Å
Mg ×2 at 0.3333 0.6667 0.7458; neighbours 12 Mg at 3.08–3.14 Å
W ×1 at 0.6667 0.3333 0.0000; neighbours 12 Mg at 2.97–3.13 Å
Volume 343.0 Å³ per formula unit, formation energy 57 kcal/mol
Same arrangement of atoms: BaMg15, Mg15V, Mg15Mo, Mg15Cr